Relaxed crystal structure (calculated, machine-learned potential, ±5 kJ/mol per atom)

### CuGe3
Space group P6_3/mmc (No. 194), 8 atoms in the conventional cell
Cell: a = 5.772 Å, c = 4.649 Å
Cu ×2 at 0.3333 0.6667 0.7500; neighbours 12 Ge at 2.83–2.89 Å
Ge ×6 at 0.1722 0.8278 0.2500; neighbours 2 Ge at 2.79 Å, 4 Cu at 2.83–2.89 Å
Volume 67.1 Å³ per formula unit, formation energy 152 kJ/mol


Relaxed crystal structures (±0.05 eV per atom)

### K2ZrSi2O7
Space group P-1 (No. 2), 96 atoms in the conventional cell
Cell: a = 10.928 Å, b = 11.198 Å, c = 14.023 Å, α = 66.56 °, β = 67.51 °, γ = 60.84 °
K ×2 at 0.8877 0.1316 0.5997; neighbours 10 O at 2.81–3.51 Å
K ×2 at 0.3815 0.1454 0.5792; neighbours 12 O at 2.71–3.53 Å
K ×2 at 0.1014 0.3684 0.9165; neighbours 9 O at 2.56–3.45 Å
K ×2 at 0.6075 0.3896 0.9261; neighbours 9 O at 2.41–3.54 Å
K ×2 at 0.3888 0.6510 0.5737; neighbours 11 O at 2.78–3.47 Å
K ×2 at 0.1227 0.8299 0.9218; neighbours 10 O at 2.58–3.35 Å
K ×2 at 0.6076 0.8116 0.9850; neighbours 8 O at 2.61–3.39 Å
K ×2 at 0.8956 0.6627 0.5531; neighbours 10 O at 2.67–3.43 Å
Zr ×2 at 0.9918 0.2467 0.7756; neighbours 8 O at 2.04–2.45 Å
Zr ×2 at 0.5114 0.2652 0.7231; neighbours 6 O at 2.06–2.09 Å
Zr ×2 at 0.9890 0.7394 0.7668; neighbours 5 O at 2.04–2.16 Å
Zr ×2 at 0.5222 0.7506 0.7358; neighbours 5 O at 2.06–2.12 Å
Si ×2 at 0.7261 0.4599 0.6143; neighbours 4 O at 1.60–1.65 Å
Si ×2 at 0.1992 0.4601 0.6297; neighbours 4 O at 1.59–1.65 Å
Si ×2 at 0.7742 0.0171 0.8826; neighbours 4 O at 1.59–1.67 Å
Si ×2 at 0.3464 0.0195 0.8710; neighbours 4 O at 1.59–1.66 Å
Si ×2 at 0.1911 0.9666 0.6406; neighbours 4 O at 1.61–1.65 Å
Si ×2 at 0.3080 0.5314 0.8795; neighbours 4 O at 1.63–1.65 Å
Si ×2 at 0.7196 0.9661 0.6082; neighbours 4 O at 1.62–1.65 Å
Si ×2 at 0.7831 0.5774 0.8548; neighbours 2 O at 1.66–1.80 Å
O ×2 at 0.8784 0.4087 0.8517; neighbours 1 Si at 1.66 Å, 1 Zr at 2.07 Å, 3 K at 2.70–3.24 Å
O ×2 at 0.9114 0.0595 0.8608; neighbours 1 O at 1.47 Å, 1 Si at 1.67 Å, 1 Zr at 2.37 Å, 2 K at 2.58–3.51 Å
O ×2 at 0.1960 0.0477 0.8464; neighbours 1 O at 1.48 Å, 1 Si at 1.66 Å, 1 Zr at 2.45 Å, 2 K at 2.63–3.53 Å
O ×2 at 0.3798 0.1580 0.8254; neighbours 1 Si at 1.59 Å, 1 Zr at 2.07 Å, 3 K at 2.87–3.50 Å
O ×2 at 0.6761 0.1296 0.8009; neighbours 1 Si at 1.59 Å, 1 Zr at 2.06 Å, 2 K at 2.88–3.39 Å
O ×2 at 0.3696 0.3934 0.6226; neighbours 1 Si at 1.61 Å, 1 Zr at 2.08 Å, 3 K at 2.78–3.01 Å
O ×2 at 0.6365 0.3793 0.6158; neighbours 1 Si at 1.61 Å, 1 Zr at 2.09 Å, 3 K at 2.81–2.95 Å
O ×2 at 0.8227 0.4974 0.4913; neighbours 2 Si at 1.65 Å, 3 K at 2.67–3.43 Å
O ×2 at 0.6678 0.0276 0.0006; neighbours 2 Si at 1.63 Å, 3 K at 2.62–3.54 Å
O ×2 at 0.4056 0.4035 0.8201; neighbours 1 Si at 1.63 Å, 1 Zr at 2.08 Å, 4 K at 2.84–3.47 Å
O ×2 at 0.6091 0.1178 0.6328; neighbours 1 Si at 1.62 Å, 1 Zr at 2.09 Å, 3 K at 2.71–3.02 Å
O ×2 at 0.8502 0.8541 0.8814; neighbours 1 Si at 1.60 Å, 1 Zr at 2.10 Å, 3 K at 2.66–3.11 Å
O ×2 at 0.4612 0.8829 0.8288; neighbours 1 Si at 1.60 Å, 1 Zr at 2.06 Å, 1 K at 2.84 Å
O ×2 at 0.1126 0.6063 0.6669; neighbours 1 Si at 1.62 Å, 1 Zr at 2.07 Å, 3 K at 3.00–3.45 Å
O ×2 at 0.6223 0.6113 0.6419; neighbours 1 Si at 1.62 Å, 1 Zr at 2.06 Å, 3 K at 2.84–3.21 Å
O ×2 at 0.0876 0.1497 0.9102; neighbours 1 O at 1.48 Å, 1 Zr at 2.15 Å, 3 K at 2.56–3.35 Å
O ×2 at 0.8299 0.1867 0.9015; neighbours 1 O at 1.47 Å, 1 Zr at 2.13 Å, 2 K at 2.41–2.64 Å
O ×2 at 0.6396 0.8709 0.6174; neighbours 1 Si at 1.62 Å, 1 Zr at 2.12 Å, 3 K at 2.73–3.02 Å
O ×2 at 0.8488 0.8741 0.6703; neighbours 1 Si at 1.62 Å, 1 Zr at 2.04 Å, 2 K at 2.84–3.14 Å
O ×2 at 0.1432 0.6096 0.8656; neighbours 1 Si at 1.63 Å, 1 Zr at 2.16 Å, 3 K at 2.73–3.20 Å
O ×2 at 0.3906 0.6386 0.8406; neighbours 1 Si at 1.65 Å, 1 Zr at 2.12 Å, 3 K at 2.78–3.17 Å
O ×2 at 0.3558 0.8843 0.6543; neighbours 1 Si at 1.62 Å, 1 Zr at 2.10 Å, 3 K at 2.80–3.44 Å
O ×2 at 0.0964 0.8724 0.7108; neighbours 1 Si at 1.62 Å, 1 Zr at 2.07 Å, 3 K at 2.91–3.38 Å
O ×2 at 0.1925 0.9890 0.5165; neighbours 2 Si at 1.65 Å, 4 K at 2.89–3.34 Å
O ×2 at 0.3108 0.4530 0.0064; neighbours 2 Si at 1.65–1.80 Å, 3 K at 2.61–2.88 Å
O ×2 at 0.1332 0.3433 0.6977; neighbours 1 Si at 1.59 Å, 1 Zr at 2.04 Å, 2 K at 2.94–3.06 Å
O ×2 at 0.8459 0.3583 0.6819; neighbours 1 Si at 1.60 Å, 1 Zr at 2.05 Å, 4 K at 2.96–3.45 Å
O ×2 at 0.1127 0.1247 0.6560; neighbours 1 Si at 1.61 Å, 1 Zr at 2.19 Å, 3 K at 2.81–2.95 Å
Volume 167.0 Å³ per formula unit, formation energy -33.86 eV per formula unit

### LiIrGe2
Space group R3m (No. 160), 12 atoms in the conventional cell
Cell: a = 4.037 Å, c = 13.638 Å
Li ×3 at 0.0000 0.0000 0.6104; neighbours 7 Ge at 2.59–2.97 Å, 4 Ir at 2.61–3.03 Å
Ge ×3 at 0.0000 0.0000 0.3929; neighbours 3 Ir at 2.55 Å, 1 Ge at 2.71 Å, 4 Li at 2.82–2.97 Å
Ge ×3 at 0.6667 0.3333 0.5277; neighbours 3 Ir at 2.47 Å, 3 Li at 2.59 Å, 1 Ge at 2.71 Å
Ir ×3 at 0.3333 0.6667 0.4687; neighbours 6 Ge at 2.47–2.55 Å, 4 Li at 2.61–3.03 Å
Volume 64.1 Å³ per formula unit, formation energy -1.14 eV per formula unit

### CeNi2B2C
Space group I4/mmm (No. 139), 12 atoms in the conventional cell
Cell: a = 3.612 Å, c = 10.238 Å
Ce ×2 at 0.0000 0.0000 0.0000; neighbours 4 C at 2.55 Å, 8 B at 2.96 Å, 8 Ni at 3.13 Å, 4 Ce at 3.61 Å
Ni ×4 at 0.5000 0.0000 0.7500; neighbours 4 B at 2.10 Å, 4 Ni at 2.55 Å, 4 Ce at 3.13 Å
B ×4 at 0.5000 0.5000 0.8544; neighbours 1 C at 1.49 Å, 4 Ni at 2.10 Å, 4 Ce at 2.96 Å
C ×2 at 0.0000 0.0000 0.5000; neighbours 2 B at 1.49 Å, 4 Ce at 2.55 Å
Volume 66.8 Å³ per formula unit, formation energy -3.11 eV per formula unit

### MgMn4Si8O22
Space group P-1 (No. 2), 35 atoms in the conventional cell
Cell: a = 7.238 Å, b = 7.250 Å, c = 9.184 Å, α = 108.88 °, β = 90.31 °, γ = 115.83 °
Mg ×1 at 0.0000 0.5000 0.0000; neighbours 6 O at 1.95–2.12 Å
Mn ×2 at 0.1936 0.2319 0.7816; neighbours 6 O at 1.97–2.45 Å
Mn ×2 at 0.1362 0.8567 0.8914; neighbours 5 O at 1.85–2.58 Å
Si ×2 at 0.8813 0.7362 0.5542; neighbours 4 O at 1.56–1.66 Å
Si ×2 at 0.7103 0.4223 0.7026; neighbours 4 O at 1.60–1.64 Å
Si ×2 at 0.6776 0.0096 0.7450; neighbours 4 O at 1.60–1.66 Å
Si ×2 at 0.5046 0.3113 0.1092; neighbours 4 O at 1.58–1.65 Å
O ×2 at 0.0545 0.2513 0.6060; neighbours 1 Si at 1.56 Å, 1 Mn at 1.97 Å
O ×2 at 0.7173 0.8368 0.6069; neighbours 2 Si at 1.60–1.65 Å
O ×2 at 0.0787 0.8818 0.7030; neighbours 1 Si at 1.66 Å, 2 Mn at 1.86–2.15 Å
O ×2 at 0.7620 0.4814 0.5488; neighbours 2 Si at 1.60–1.65 Å
O ×2 at 0.6199 0.1677 0.6851; neighbours 2 Si at 1.62 Å
O ×2 at 0.4799 0.8600 0.8148; neighbours 2 Si at 1.65 Å, 1 Mn at 2.58 Å
O ×2 at 0.8730 0.1536 0.8931; neighbours 1 Si at 1.65 Å, 2 Mn at 2.00–2.45 Å, 1 Mg at 2.12 Å
O ×2 at 0.3035 0.1647 0.9699; neighbours 1 Si at 1.62 Å, 2 Mn at 1.89–2.17 Å
O ×2 at 0.2784 0.5644 0.9377; neighbours 1 Si at 1.58 Å, 1 Mg at 1.99 Å, 1 Mn at 2.17 Å
O ×2 at 0.5267 0.4876 0.7658; neighbours 2 Si at 1.64 Å, 1 Mn at 2.36 Å
O ×2 at 0.9201 0.5735 0.8312; neighbours 1 Si at 1.61 Å, 1 Mn at 1.85 Å, 1 Mg at 1.95 Å
Volume 404.4 Å³ per formula unit, formation energy -99.29 eV per formula unit